Crystal structures (calculated, ±1.2 kcal/mol per atom)

Li3H16AsS4O8
Space group P2/c (No. 13), 128 atoms in the conventional cell
Cell: a = 9.927 Å, b = 9.932 Å, c = 14.116 Å, β = 107.01 °
Li ×2; neighbours 6 O at 2.10–2.22 Å
Li ×4; neighbours 6 O at 2.02–2.24 Å
Li ×2; neighbours 4 O at 1.98–1.99 Å
Li ×4; neighbours 4 O at 1.88–2.00 Å
As ×2; neighbours 4 S at 2.14–2.17 Å
As ×2; neighbours 4 S at 2.15–2.17 Å
H ×4; neighbours 1 O at 0.98 Å
H ×4; neighbours 1 O at 0.98 Å
H ×4; neighbours 1 O at 0.97 Å
H ×4; neighbours 1 O at 0.98 Å
H ×4; neighbours 1 O at 0.97 Å
H ×4; neighbours 1 O at 0.98 Å
H ×4; neighbours 1 O at 0.98 Å
H ×4; neighbours 1 O at 0.98 Å
H ×4; neighbours 1 O at 0.98 Å
H ×4; neighbours 1 O at 0.98 Å
H ×4; neighbours 1 O at 0.97 Å
H ×4; neighbours 1 O at 0.97 Å
H ×4; neighbours 1 O at 0.98 Å
H ×4; neighbours 1 O at 0.97 Å
H ×4; neighbours 1 O at 0.97 Å
H ×4; neighbours 1 O at 0.97 Å
S ×4; neighbours 1 As at 2.17 Å
S ×4; neighbours 1 As at 2.14 Å
S ×4; neighbours 1 As at 2.17 Å
S ×4; neighbours 1 As at 2.15 Å
O ×4; neighbours 2 H at 0.98 Å, 2 Li at 1.99–2.17 Å
O ×4; neighbours 2 H at 0.97 Å, 2 Li at 2.09 Å
O ×4; neighbours 2 H at 0.97 Å, 2 Li at 2.02–2.22 Å
O ×4; neighbours 2 H at 0.98 Å, 2 Li at 1.98–2.19 Å
O ×4; neighbours 2 H at 0.98 Å, 2 Li at 1.93–2.16 Å
O ×4; neighbours 2 H at 0.97 Å, 2 Li at 1.96–2.23 Å
O ×4; neighbours 2 H at 0.97 Å, 2 Li at 2.00–2.24 Å
O ×4; neighbours 2 H at 0.97 Å, 1 Li at 1.88 Å
Volume 332.7 Å³ per formula unit, formation energy -819 kcal/mol

---

LiSr3As2H
Space group Pnma (No. 62), 28 atoms in the conventional cell
Cell: a = 11.970 Å, b = 4.442 Å, c = 12.505 Å
Sr ×4; neighbours 1 H at 2.47 Å, 5 As at 3.18–3.39 Å
Sr ×4; neighbours 2 H at 2.49 Å, 4 As at 3.15–3.24 Å
Sr ×4; neighbours 1 H at 2.56 Å, 5 As at 3.23–3.25 Å
Li ×4; neighbours 1 H at 2.10 Å, 3 As at 2.62–2.66 Å
As ×4; neighbours 1 Li at 2.66 Å, 7 Sr at 3.18–3.27 Å
As ×4; neighbours 2 Li at 2.62 Å, 7 Sr at 3.15–3.39 Å
H ×4; neighbours 1 Li at 2.10 Å, 4 Sr at 2.47–2.56 Å
Volume 166.2 Å³ per formula unit, formation energy -187 kcal/mol

---

MgH16AsNO10
Space group Pc (No. 7), 58 atoms in the conventional cell
Cell: a = 7.044 Å, b = 6.144 Å, c = 13.300 Å, β = 121.67 °
Mg ×2; neighbours 6 O at 2.05–2.11 Å
As ×2; neighbours 4 O at 1.68 Å
H ×2; neighbours 1 O at 0.99 Å
H ×2; neighbours 1 O at 0.99 Å
H ×2; neighbours 1 N at 1.04 Å
H ×2; neighbours 1 O at 0.99 Å
H ×2; neighbours 1 O at 0.99 Å
H ×2; neighbours 1 O at 0.99 Å
H ×2; neighbours 1 O at 0.99 Å
H ×2; neighbours 1 O at 0.99 Å
H ×2; neighbours 1 O at 0.99 Å
H ×2; neighbours 1 O at 0.99 Å
H ×2; neighbours 1 O at 0.99 Å
H ×2; neighbours 1 O at 0.99 Å
H ×2; neighbours 1 O at 0.97 Å
H ×2; neighbours 1 N at 1.03 Å
H ×2; neighbours 1 N at 1.03 Å
H ×2; neighbours 1 N at 1.02 Å
N ×2; neighbours 4 H at 1.02–1.04 Å
O ×2; neighbours 2 H at 0.97–0.99 Å, 1 Mg at 2.09 Å
O ×2; neighbours 1 As at 1.69 Å
O ×2; neighbours 1 As at 1.69 Å
O ×2; neighbours 1 As at 1.68 Å
O ×2; neighbours 1 As at 1.68 Å
O ×2; neighbours 2 H at 0.99 Å, 1 Mg at 2.11 Å
O ×2; neighbours 2 H at 0.99 Å, 1 Mg at 2.05 Å
O ×2; neighbours 2 H at 0.99 Å, 1 Mg at 2.05 Å
O ×2; neighbours 2 H at 0.99 Å, 1 Mg at 2.07 Å
O ×2; neighbours 2 H at 0.99 Å, 1 Mg at 2.07 Å
Volume 244.9 Å³ per formula unit, formation energy -828 kcal/mol

---

Mg7H4As6O24
Space group P-1 (No. 2), 41 atoms in the conventional cell
Cell: a = 6.704 Å, b = 8.242 Å, c = 9.477 Å, α = 73.20 °, β = 71.88 °, γ = 82.91 °
Mg ×1; neighbours 6 O at 2.09–2.40 Å
Mg ×2; neighbours 6 O at 2.05–2.15 Å
Mg ×2; neighbours 5 O at 1.96–2.16 Å
Mg ×2; neighbours 6 O at 2.01–2.45 Å
As ×2; neighbours 4 O at 1.65–1.77 Å
As ×2; neighbours 4 O at 1.68 Å
As ×2; neighbours 3 O at 1.72–1.90 Å
H ×2; neighbours 1 O at 1.01 Å
H ×2; neighbours 1 O at 0.97 Å
O ×2; neighbours 1 As at 1.65 Å, 2 Mg at 2.06–2.16 Å
O ×2; neighbours 1 As at 1.67 Å, 2 Mg at 2.15–2.40 Å
O ×2; neighbours 1 As at 1.67 Å, 2 Mg at 2.05–2.08 Å
O ×2; neighbours 1 O at 1.44 Å, 1 As at 1.77 Å
O ×2; neighbours 1 As at 1.68 Å, 2 Mg at 2.05–2.12 Å
O ×2; neighbours 1 As at 1.69 Å, 2 Mg at 2.01–2.07 Å
O ×2; neighbours 1 As at 1.68 Å, 1 Mg at 2.09 Å
O ×2; neighbours 1 As at 1.68 Å, 2 Mg at 2.05–2.09 Å
O ×2; neighbours 1 As at 1.72 Å, 2 Mg at 1.96–2.04 Å
O ×2; neighbours 1 H at 0.97 Å, 1 As at 1.90 Å, 2 Mg at 2.09–2.45 Å
O ×2; neighbours 1 H at 1.01 Å, 1 O at 1.44 Å, 1 Mg at 2.06 Å
O ×2; neighbours 1 As at 1.76 Å, 2 Mg at 2.01–2.14 Å
Volume 476.1 Å³ per formula unit, formation energy -1810 kcal/mol

---

Mn3H26As2N10S8
Space group C2/c (No. 15), 196 atoms in the conventional cell
Cell: a = 23.905 Å, b = 7.898 Å, c = 12.271 Å, β = 93.14 °
Mn ×8; neighbours 2 N at 2.25–2.29 Å, 4 S at 2.60–2.66 Å
Mn ×4; neighbours 6 N at 2.26–2.28 Å
As ×8; neighbours 4 S at 2.12–2.19 Å
H ×8; neighbours 1 N at 1.02 Å
H ×8; neighbours 1 N at 1.02 Å
H ×8; neighbours 1 N at 1.02 Å
H ×8; neighbours 1 N at 1.02 Å
H ×8; neighbours 1 N at 1.02 Å
H ×8; neighbours 1 N at 1.02 Å
H ×8; neighbours 1 N at 1.02 Å
H ×8; neighbours 1 N at 1.02 Å
H ×8; neighbours 1 N at 1.02 Å
H ×8; neighbours 1 N at 1.02 Å
H ×8; neighbours 1 N at 1.02 Å
H ×8; neighbours 1 N at 1.02 Å
H ×8; neighbours 1 N at 1.02 Å
S ×8; neighbours 1 As at 2.12 Å
S ×8; neighbours 1 As at 2.16 Å, 1 Mn at 2.61 Å
S ×8; neighbours 1 As at 2.19 Å, 2 Mn at 2.63–2.66 Å
S ×8; neighbours 1 As at 2.17 Å, 1 Mn at 2.60 Å
N ×8; neighbours 2 H at 1.02 Å, 1 N at 1.44 Å, 1 Mn at 2.29 Å
N ×8; neighbours 2 H at 1.02 Å, 1 N at 1.44 Å, 1 Mn at 2.25 Å
N ×8; neighbours 3 H at 1.02 Å, 1 Mn at 2.28 Å
N ×8; neighbours 3 H at 1.02 Å, 1 Mn at 2.28 Å
N ×8; neighbours 3 H at 1.02 Å, 1 Mn at 2.26 Å
Volume 578.3 Å³ per formula unit, formation energy -416 kcal/mol

---

Mn2HAsO5
Space group P2_1/c (No. 14), 144 atoms in the conventional cell
Cell: a = 10.174 Å, b = 13.565 Å, c = 12.735 Å, β = 108.95 °
Mn ×4; neighbours 6 O at 2.14–2.25 Å
Mn ×4; neighbours 5 O at 2.09–2.15 Å
Mn ×4; neighbours 5 O at 2.08–2.18 Å
Mn ×4; neighbours 6 O at 2.17–2.27 Å
Mn ×4; neighbours 6 O at 2.15–2.31 Å
Mn ×4; neighbours 5 O at 2.08–2.21 Å
Mn ×4; neighbours 6 O at 2.15–2.21 Å
Mn ×4; neighbours 5 O at 2.08–2.17 Å
As ×4; neighbours 4 O at 1.68–1.70 Å
As ×4; neighbours 4 O at 1.68–1.69 Å
As ×4; neighbours 4 O at 1.68–1.70 Å
As ×4; neighbours 4 O at 1.67 Å
H ×4; neighbours 1 O at 0.97 Å
H ×4; neighbours 1 O at 0.97 Å
H ×4; neighbours 1 O at 0.97 Å
H ×4; neighbours 1 O at 0.97 Å
O ×4; neighbours 1 As at 1.69 Å, 2 Mn at 2.12–2.25 Å
O ×4; neighbours 1 As at 1.68 Å, 2 Mn at 2.14 Å
O ×4; neighbours 1 As at 1.68 Å, 2 Mn at 2.15–2.18 Å
O ×4; neighbours 1 As at 1.69 Å, 2 Mn at 2.11–2.14 Å
O ×4; neighbours 1 H at 0.97 Å, 3 Mn at 2.09–2.16 Å
O ×4; neighbours 1 As at 1.70 Å, 2 Mn at 2.11–2.18 Å
O ×4; neighbours 1 As at 1.68 Å, 2 Mn at 2.21 Å
O ×4; neighbours 1 As at 1.68 Å, 2 Mn at 2.17–2.31 Å
O ×4; neighbours 1 As at 1.69 Å, 2 Mn at 2.10–2.19 Å
O ×4; neighbours 1 H at 0.97 Å, 3 Mn at 2.08–2.24 Å
O ×4; neighbours 1 H at 0.97 Å, 3 Mn at 2.08–2.27 Å
O ×4; neighbours 1 As at 1.69 Å, 2 Mn at 2.10–2.17 Å
O ×4; neighbours 1 As at 1.68 Å, 2 Mn at 2.20–2.27 Å
O ×4; neighbours 1 As at 1.68 Å, 2 Mn at 2.15–2.27 Å
O ×4; neighbours 1 As at 1.69 Å, 2 Mn at 2.13–2.21 Å
O ×4; neighbours 1 H at 0.97 Å, 3 Mn at 2.08–2.17 Å
O ×4; neighbours 1 As at 1.69 Å, 2 Mn at 2.20 Å
O ×4; neighbours 1 As at 1.67 Å, 2 Mn at 2.09–2.17 Å
O ×4; neighbours 1 As at 1.68 Å, 2 Mn at 2.17 Å
O ×4; neighbours 1 As at 1.70 Å, 2 Mn at 2.10–2.12 Å
Volume 103.9 Å³ per formula unit, formation energy -377 kcal/mol

---

MnH3AsO5
Space group P2_1 (No. 4), 80 atoms in the conventional cell
Cell: a = 6.795 Å, b = 15.836 Å, c = 7.950 Å, β = 96.58 °
Mn ×2; neighbours 6 O at 2.15–2.22 Å
Mn ×2; neighbours 6 O at 2.15–2.23 Å
Mn ×2; neighbours 6 O at 2.11–2.27 Å
Mn ×2; neighbours 6 O at 2.10–2.28 Å
As ×2; neighbours 4 O at 1.66–1.75 Å
As ×2; neighbours 4 O at 1.66–1.75 Å
As ×2; neighbours 4 O at 1.67–1.72 Å
As ×2; neighbours 4 O at 1.67–1.72 Å
H ×2; neighbours 1 O at 1.01 Å
H ×2; neighbours 1 O at 1.01 Å
H ×2; neighbours 1 O at 1.00 Å
H ×2; neighbours 1 O at 1.00 Å
H ×2; neighbours 1 O at 0.99 Å
H ×2; neighbours 1 O at 0.99 Å
H ×2; neighbours 1 O at 0.98 Å
H ×2; neighbours 1 O at 0.98 Å
H ×2; neighbours 1 O at 0.97 Å
H ×2; neighbours 1 O at 0.97 Å
H ×2; neighbours 1 O at 0.98 Å
H ×2; neighbours 1 O at 0.98 Å
O ×2; neighbours 1 As at 1.66 Å
O ×2; neighbours 1 As at 1.66 Å
O ×2; neighbours 1 As at 1.67 Å, 2 Mn at 2.15–2.18 Å
O ×2; neighbours 1 As at 1.67 Å, 2 Mn at 2.15–2.19 Å
O ×2; neighbours 1 As at 1.67 Å, 2 Mn at 2.18 Å
O ×2; neighbours 1 As at 1.67 Å, 2 Mn at 2.17 Å
O ×2; neighbours 1 H at 1.01 Å, 1 As at 1.75 Å, 1 Mn at 2.27 Å
O ×2; neighbours 1 H at 1.01 Å, 1 As at 1.75 Å, 1 Mn at 2.28 Å
O ×2; neighbours 1 As at 1.67 Å, 1 Mn at 2.22 Å
O ×2; neighbours 1 As at 1.67 Å, 1 Mn at 2.20 Å
O ×2; neighbours 1 As at 1.67 Å, 2 Mn at 2.15 Å
O ×2; neighbours 1 As at 1.68 Å, 2 Mn at 2.16 Å
O ×2; neighbours 1 As at 1.67 Å, 2 Mn at 2.11–2.20 Å
O ×2; neighbours 1 As at 1.67 Å, 2 Mn at 2.10–2.22 Å
O ×2; neighbours 1 H at 1.00 Å, 1 As at 1.72 Å
O ×2; neighbours 1 H at 1.00 Å, 1 As at 1.72 Å
O ×2; neighbours 2 H at 0.98 Å, 1 Mn at 2.18 Å
O ×2; neighbours 2 H at 0.98 Å, 1 Mn at 2.23 Å
O ×2; neighbours 2 H at 0.97 Å, 1 Mn at 2.12 Å
O ×2; neighbours 2 H at 0.97 Å, 1 Mn at 2.10 Å
Volume 106.2 Å³ per formula unit, formation energy -348 kcal/mol

---

Mn4HSi3AsO13
Space group P2_1/c (No. 14), 88 atoms in the conventional cell
Cell: a = 6.640 Å, b = 19.875 Å, c = 9.551 Å, β = 128.20 °
Mn ×4; neighbours 6 O at 2.10–2.28 Å
Mn ×4; neighbours 6 O at 2.07–2.28 Å
Mn ×4; neighbours 6 O at 2.08–2.63 Å
Mn ×4; neighbours 6 O at 2.14–2.27 Å
Si ×4; neighbours 4 O at 1.59–1.69 Å
Si ×4; neighbours 4 O at 1.60–1.64 Å
Si ×4; neighbours 4 O at 1.59–1.66 Å
As ×4; neighbours 4 O at 1.65–1.73 Å
H ×4; neighbours 1 O at 0.98 Å
O ×4; neighbours 1 As at 1.68 Å, 2 Mn at 2.21–2.23 Å
O ×4; neighbours 1 As at 1.65 Å, 2 Mn at 2.13–2.20 Å
O ×4; neighbours 1 As at 1.67 Å, 2 Mn at 2.15–2.18 Å
O ×4; neighbours 1 Si at 1.69 Å, 1 As at 1.73 Å, 1 Mn at 2.63 Å
O ×4; neighbours 1 Si at 1.62 Å, 3 Mn at 2.20–2.28 Å
O ×4; neighbours 1 Si at 1.59 Å, 2 Mn at 2.13 Å
O ×4; neighbours 2 Si at 1.62 Å
O ×4; neighbours 1 Si at 1.60 Å, 2 Mn at 2.08–2.10 Å
O ×4; neighbours 1 Si at 1.62 Å, 3 Mn at 2.12–2.27 Å
O ×4; neighbours 2 Si at 1.64 Å, 1 Mn at 2.34 Å
O ×4; neighbours 1 H at 0.98 Å, 1 Si at 1.66 Å, 1 Mn at 2.27 Å
O ×4; neighbours 1 Si at 1.62 Å, 3 Mn at 2.19–2.27 Å
O ×4; neighbours 1 Si at 1.59 Å, 2 Mn at 2.07–2.13 Å
Volume 247.6 Å³ per formula unit, formation energy -1242 kcal/mol